## Crystal structures of W12SiC16N4O40 (computed, machine-learned potential, ±11 kcal/mol)

A) I-4, 1176.6 Å³ per formula unit, relative energy 0.0 kcal/mol; a = 13.511 Å, c = 12.892 Å
   Si: 4 C at 1.86 Å
   W: 6 O at 1.69–2.46 Å
   C: 0 to 2 C at 1.37–1.42 Å, 0 to 1 Si at 1.86 Å, 0 to 1 O at 1.23 Å, 0 to 1 N at 1.19–1.33 Å
   N: 2 C at 1.19–1.33 Å
   O: 1 to 3 W at 1.69–2.46 Å, 0 to 1 C at 1.23 Å

B) I-4, 1067.1 Å³ per formula unit, relative energy 97.1 kcal/mol; a = 13.425 Å, c = 11.842 Å
   Si: 4 C at 1.94 Å
   W: 6 O at 1.69–2.29 Å
   C: 0 to 1 N at 1.28–1.37 Å, 0 to 1 O at 1.34–1.38 Å, 0 to 1 Si at 1.94 Å, 0 to 2 C at 1.34–1.44 Å
   N: 2 C at 1.28–1.37 Å
   O: 1 to 3 W at 1.69–2.29 Å, 0 to 1 C at 1.34–1.38 Å


## Crystal structures of W2HC9NO10 (±4 kcal/mol)

1) P-1, 351.4 Å³ per formula unit, energy above the lowest 0.0 kcal/mol
   H: 2 W at 1.86–1.89 Å
   W: 0 to 1 N at 1.84 Å, 1 H at 1.86–1.89 Å, 4 to 5 C at 1.99–2.09 Å
   C: 1 O at 1.13–1.15 Å, 1 W at 1.99–2.09 Å
   N: 1 O at 1.17 Å, 1 W at 1.84 Å
   O: 0 to 1 C at 1.13–1.15 Å, 0 to 1 N at 1.17 Å
2) C2, 354.3 Å³ per formula unit, energy above the lowest 8.0 kcal/mol
   H: 2 W at 1.87 Å
   W: 0 to 1 N at 1.84 Å, 1 H at 1.87 Å, 4 to 5 C at 1.96–2.09 Å, 0 to 1 W at 3.37 Å
   C: 1 O at 1.13–1.17 Å, 1 W at 1.96–2.09 Å
   N: 1 O at 1.15 Å, 1 W at 1.84 Å
   O: 0 to 1 C at 1.13–1.17 Å, 0 to 1 N at 1.15 Å


## Crystal structures of W2N3 (±3 kJ/mol)

A) Cm, 53.8 Å³ per formula unit, energy above the lowest 0.0 kJ/mol
   W: 6 N at 2.08–2.11 Å, 5 W at 2.84–2.89 Å
   W: 6 N at 2.05–2.09 Å, 6 W at 2.72–2.87 Å
   W: 6 N at 1.97–2.10 Å, 2 W at 2.72–2.87 Å
   N: 4 W at 1.97–2.10 Å
   N: 4 W at 2.00–2.11 Å
   N: 4 W at 2.08–2.09 Å
   N: 4 W at 2.09–2.10 Å
B) P6_3/mmc, 54.8 Å³ per formula unit, energy above the lowest 178.4 kJ/mol
   W: 6 N at 2.01–2.21 Å, 6 W at 2.88 Å
   N: 3 W at 2.01 Å
   N: 6 W at 2.21 Å


## Crystal structures of W2O7 (±7 meV/atom)

A) Cc, 134.3 Å³ per formula unit, relative energy 131 meV/atom; a = 10.236 Å, b = 10.230 Å, c = 7.212 Å, β = 134.7 °
   W: 6 O at 1.78–2.08 Å
   O: 0 to 2 W at 1.78–2.08 Å

B) Cc, 137.3 Å³ per formula unit, relative energy 0 meV/atom; a = 9.799 Å, b = 10.342 Å, c = 7.298 Å, β = 132.1 °
   W: 6 to 7 O at 1.78–2.16 Å
   O: 1 to 2 W at 1.78–2.16 Å, 0 to 1 O at 1.46 Å